## Relaxed crystal structures (computed, machine-learned potential, ±6 kJ/mol per atom)

### NaMgScS3O12
Space group R3c (No. 161), 108 atoms in the conventional cell
Cell: a = 8.617 Å, c = 22.070 Å
Na ×6 at 0.6667 0.3333 0.8307; neighbours 6 O at 2.40–2.50 Å
Mg ×6 at 0.6667 0.3333 0.6864; neighbours 6 O at 2.02–2.08 Å
Sc ×6 at 0.6667 0.3333 0.9797; neighbours 6 O at 2.04–2.10 Å
S ×18 at 0.6309 0.6711 0.9176; neighbours 4 O at 1.45–1.48 Å
O ×18 at 0.5380 0.6765 0.9716; neighbours 1 S at 1.45 Å, 1 Mg at 2.02 Å
O ×18 at 0.7957 0.9910 0.6957; neighbours 1 S at 1.47 Å, 1 Sc at 2.04 Å
O ×18 at 0.6886 0.1635 0.7483; neighbours 1 S at 1.46 Å, 1 Mg at 2.08 Å, 1 Na at 2.40 Å
O ×18 at 0.6497 0.5092 0.9178; neighbours 1 S at 1.48 Å, 1 Sc at 2.10 Å, 1 Na at 2.50 Å
Volume 236.5 Å³ per formula unit, formation energy -3980 kJ/mol
Same arrangement of atoms: NaMgFeS3O12, CaFeSnP3O12, CaFeTiP3O12, CaTiSnP3O12

### H2O
Space group P2_1 (No. 4), 36 atoms in the conventional cell
Cell: a = 8.137 Å, b = 4.017 Å, c = 8.216 Å, β = 90.75 °
H ×2 at 0.7012 0.3888 0.1590; neighbours 1 O at 0.98 Å
H ×2 at 0.4648 0.2998 0.9747; neighbours 1 O at 0.98 Å
H ×2 at 0.0353 0.9573 0.4746; neighbours 1 O at 0.98 Å
H ×2 at 0.4682 0.0306 0.4614; neighbours 1 O at 0.98 Å
H ×2 at 0.1776 0.0228 0.5942; neighbours 1 O at 0.98 Å
H ×2 at 0.9056 0.9821 0.1697; neighbours 1 O at 0.98 Å
H ×2 at 0.3261 0.2333 0.0947; neighbours 1 O at 0.98 Å
H ×2 at 0.8434 0.1378 0.7878; neighbours 1 O at 0.98 Å
H ×2 at 0.2014 0.3638 0.3404; neighbours 1 O at 0.98 Å
H ×2 at 0.4081 0.7610 0.3348; neighbours 1 O at 0.98 Å
H ×2 at 0.9731 0.5512 0.9663; neighbours 1 O at 0.98 Å
H ×2 at 0.6557 0.1097 0.2829; neighbours 1 O at 0.98 Å
O ×2 at 0.8846 0.6275 0.4947; neighbours 2 H at 0.98 Å
O ×2 at 0.0017 0.3812 0.8866; neighbours 2 H at 0.98 Å
O ×2 at 0.4945 0.3600 0.6142; neighbours 2 H at 0.98 Å
O ×2 at 0.6137 0.6284 0.9939; neighbours 2 H at 0.98 Å
O ×2 at 0.7531 0.9996 0.7469; neighbours 2 H at 0.98 Å
O ×2 at 0.7459 0.2512 0.2470; neighbours 2 H at 0.98 Å
Volume 22.4 Å³ per formula unit, formation energy -321 kJ/mol

### PuRu2
Space group Fd-3m (No. 227), 24 atoms in the conventional cell, origin choice 2
Cell: a = 7.461 Å
Pu ×8 at 0.6250 0.1250 0.1250; neighbours 12 Ru at 3.09 Å, 4 Pu at 3.23 Å
Ru ×16 at 0.2500 0.7500 0.5000; neighbours 6 Ru at 2.64 Å, 6 Pu at 3.09 Å
Volume 51.9 Å³ per formula unit, formation energy -44 kJ/mol
Same arrangement of atoms: SmNi2, YbAl2, ErFe2, TbNi2

### NdBi3Ru4O14
Space group R-3m (No. 166), 66 atoms in the conventional cell
Cell: a = 7.246 Å, c = 17.840 Å
Nd ×3 at 0.6667 0.3333 0.8333; neighbours 8 O at 2.22–2.52 Å
Bi ×9 at 0.5000 0.5000 0.0000; neighbours 8 O at 2.22–2.53 Å
Ru ×3 at 0.0000 0.0000 0.0000; neighbours 6 O at 1.98 Å
Ru ×9 at 0.1667 0.8333 0.8333; neighbours 6 O at 1.99 Å
O ×6 at 0.6667 0.3333 0.9580; neighbours 3 Bi at 2.22 Å, 1 Nd at 2.22 Å
O ×18 at 0.1982 0.3963 0.7238; neighbours 2 Ru at 1.98 Å, 2 Bi at 2.53 Å
O ×18 at 0.4694 0.9389 0.8609; neighbours 2 Ru at 1.99 Å, 1 Bi at 2.51 Å, 1 Nd at 2.52 Å
Volume 270.4 Å³ per formula unit, formation energy -2991 kJ/mol
Same arrangement of atoms: DyBi3Ru4O14, LaTb3Mo4O14, LaY3Ti4O14, La3YTi4O14

### SrEuDyCrO6
Space group F-43m (No. 216), 40 atoms in the conventional cell
Cell: a = 8.039 Å
Sr ×4 at 0.5000 0.5000 0.5000; neighbours 12 O at 2.85 Å
Eu ×4 at 0.0000 0.0000 0.0000; neighbours 12 O at 2.85 Å
Dy ×4 at 0.2500 0.7500 0.7500; neighbours 6 O at 2.15 Å
Cr ×4 at 0.2500 0.2500 0.7500; neighbours 6 O at 1.87 Å
O ×24 at 0.2500 0.7500 0.4830; neighbours 1 Cr at 1.87 Å, 1 Dy at 2.15 Å, 2 Eu at 2.85 Å, 2 Sr at 2.85 Å
Volume 129.9 Å³ per formula unit, formation energy -2817 kJ/mol
Same arrangement of atoms: KSrBiHfO6, KLaDyNbO6, KPrMnWO6, NaPrZrVO6

### Cu4Se3
Space group R-3m (No. 166), 21 atoms in the conventional cell
Cell: a = 3.752 Å, c = 28.146 Å
Cu ×6 at 0.6667 0.3333 0.9517; neighbours 6 Se at 2.56–2.65 Å
Cu ×6 at 0.0000 0.0000 0.1432; neighbours 4 Se at 2.45–2.47 Å
Se ×6 at 0.0000 0.0000 0.2311; neighbours 7 Cu at 2.45–2.65 Å
Se ×3 at 0.0000 0.0000 0.0000; neighbours 6 Cu at 2.56 Å
Volume 114.4 Å³ per formula unit, formation energy -96 kJ/mol
Same arrangement of atoms: Hf3N4, Zr3N4, Th3N4

### NaFeTi3O8
Space group Cm (No. 8), 26 atoms in the conventional cell
Cell: a = 12.225 Å, b = 3.801 Å, c = 6.476 Å, β = 107.38 °
Na ×2 at 0.9933 0.0000 0.9679; neighbours 9 O at 2.43–3.02 Å
Ti ×2 at 0.8978 0.5000 0.2918; neighbours 6 O at 1.78–2.16 Å
Ti ×2 at 0.6017 0.0000 0.6985; neighbours 6 O at 1.82–2.08 Å
Ti ×2 at 0.7021 0.0000 0.2936; neighbours 6 O at 1.77–2.21 Å
Fe ×2 at 0.7970 0.5000 0.7054; neighbours 6 O at 1.91–2.24 Å
O ×2 at 0.9462 0.5000 0.6404; neighbours 2 Ti at 1.82–2.16 Å, 1 Fe at 1.99 Å, 2 Na at 2.78 Å
O ×2 at 0.5598 0.0000 0.3718; neighbours 3 Ti at 1.89–2.02 Å
O ×2 at 0.8767 0.5000 0.0075; neighbours 1 Ti at 1.78 Å, 1 Fe at 1.91 Å, 2 Na at 2.43 Å
O ×2 at 0.6298 0.0000 0.0129; neighbours 2 Ti at 1.77–1.96 Å, 2 Na at 2.49 Å
O ×2 at 0.7362 0.5000 0.3432; neighbours 3 Ti at 1.95–2.10 Å, 1 Fe at 2.24 Å
O ×2 at 0.7622 0.0000 0.6504; neighbours 2 Fe at 1.96 Å, 2 Ti at 2.08–2.21 Å, 1 Na at 2.96 Å
O ×2 at 0.6328 0.5000 0.7170; neighbours 2 Ti at 1.93 Å, 1 Fe at 2.03 Å, 1 Na at 2.68 Å
O ×2 at 0.8642 0.0000 0.2996; neighbours 3 Ti at 1.95–1.97 Å, 1 Na at 3.02 Å
Volume 143.6 Å³ per formula unit, formation energy -3581 kJ/mol

### Ba2Nd2Fe4O11
Space group Cmmm (No. 65), 38 atoms in the conventional cell
Cell: a = 7.939 Å, b = 15.450 Å, c = 3.885 Å
Ba ×4 at 0.7500 0.2500 0.0000; neighbours 12 O at 2.78–3.15 Å
Nd ×4 at 0.7304 0.5000 0.0000; neighbours 10 O at 2.54–2.67 Å
Fe ×4 at 0.0000 0.3752 0.5000; neighbours 5 O at 1.89–2.01 Å
Fe ×4 at 0.0000 0.1238 0.5000; neighbours 6 O at 1.91–2.08 Å
O ×8 at 0.7590 0.3953 0.5000; neighbours 2 Fe at 1.94–2.08 Å, 2 Nd at 2.54 Å, 2 Ba at 2.97 Å
O ×4 at 0.0000 0.4084 0.0000; neighbours 2 Fe at 2.01 Å, 2 Nd at 2.57 Å, 2 Ba at 3.15 Å
O ×4 at 0.0000 0.1181 0.0000; neighbours 2 Fe at 1.94 Å, 2 Nd at 2.58 Å, 2 Ba at 2.84 Å
O ×4 at 0.0000 0.2527 0.5000; neighbours 2 Fe at 1.89–1.99 Å, 4 Ba at 2.78 Å
O ×2 at 0.5000 0.5000 0.5000; neighbours 2 Fe at 1.91 Å, 4 Nd at 2.67 Å
Volume 238.2 Å³ per formula unit, formation energy -4814 kJ/mol